# Crystal structures (calculated, machine-learned potential, ±5 kJ/mol per atom)

BaMgSiO4
Space group P6_3 (No. 173), 42 atoms in the conventional cell
Cell: a = 9.087 Å, c = 8.702 Å
Ba ×2 at 0.3333 0.6667 0.2338; neighbours 9 O at 2.70–3.08 Å
Ba ×2 at 0.0000 0.0000 0.7531; neighbours 9 O at 2.75–2.99 Å
Ba ×2 at 0.6667 0.3333 0.2268; neighbours 9 O at 2.70–3.54 Å
Mg ×6 at 0.6686 0.9874 0.0390; neighbours 4 O at 1.92–1.94 Å
Si ×6 at 0.3401 0.0119 0.9347; neighbours 4 O at 1.63 Å
O ×6 at 0.9364 0.2863 0.7542; neighbours 1 Si at 1.63 Å, 1 Mg at 1.92 Å, 3 Ba at 2.70–3.54 Å
O ×6 at 0.0946 0.5596 0.4959; neighbours 1 Si at 1.63 Å, 1 Mg at 1.94 Å, 2 Ba at 2.75–2.96 Å
O ×6 at 0.9099 0.1451 0.0208; neighbours 1 Si at 1.63 Å, 1 Mg at 1.94 Å, 2 Ba at 2.75–2.99 Å
O ×6 at 0.4316 0.2374 0.4514; neighbours 1 Si at 1.63 Å, 1 Mg at 1.93 Å, 2 Ba at 2.70–3.08 Å
Volume 103.7 Å³ per formula unit, formation energy -2232 kJ/mol

Ga2H12P3N3O12
Space group C2/c (No. 15), 128 atoms in the conventional cell
Cell: a = 13.337 Å, b = 10.147 Å, c = 9.031 Å, β = 110.51 °
Ga ×8 at 0.3332 0.0751 0.9225; neighbours 5 O at 1.83–1.98 Å
P ×8 at 0.2087 0.8758 0.6623; neighbours 4 O at 1.51–1.55 Å
P ×4 at 0.5000 0.0041 0.7500; neighbours 4 O at 1.53 Å
H ×8 at 0.1593 0.8783 0.9772; neighbours 1 N at 1.03 Å
H ×8 at 0.3623 0.7650 0.9438; neighbours 1 N at 1.03 Å
H ×8 at 0.3874 0.2436 0.6371; neighbours 1 N at 1.03 Å
H ×8 at 0.9589 0.0402 0.8007; neighbours 1 N at 1.04 Å
H ×8 at 0.4471 0.6611 0.6670; neighbours 1 N at 1.02 Å
H ×8 at 0.5323 0.3251 0.9341; neighbours 1 N at 1.04 Å
N ×8 at 0.3889 0.2960 0.5405; neighbours 4 H at 1.03 Å
N ×4 at 0.5000 0.6029 0.7500; neighbours 4 H at 1.02–1.04 Å
O ×8 at 0.2629 0.2295 0.8449; neighbours 1 P at 1.54 Å, 1 Ga at 1.83 Å
O ×8 at 0.2858 0.9135 0.8296; neighbours 1 P at 1.55 Å, 1 Ga at 1.85 Å
O ×8 at 0.2321 0.9563 0.5348; neighbours 1 P at 1.53 Å, 1 Ga at 1.98 Å
O ×8 at 0.4068 0.3986 0.8543; neighbours 1 P at 1.51 Å
O ×8 at 0.4200 0.0954 0.7859; neighbours 1 P at 1.53 Å, 1 Ga at 1.98 Å
O ×8 at 0.4489 0.9106 0.6092; neighbours 1 P at 1.54 Å, 1 Ga at 1.85 Å
Volume 286.2 Å³ per formula unit, formation energy -4770 kJ/mol